Relaxed crystal structures (calculated, from a machine-learned potential, ±1.2 kcal/mol per atom)

HfCu2In
Space group P4/mmm (No. 123), 4 atoms in the conventional cell
Cell: a = 3.095 Å, c = 6.826 Å
Hf ×1 at 0.0000 0.0000 0.0000
In ×1 at 0.0000 0.0000 0.5000
Cu ×2 at 0.5000 0.5000 0.7447
Volume 65.4 Å³ per formula unit, formation energy -9 kcal/mol

Hf2IrCu
Space group Fm-3m (No. 225), 16 atoms in the conventional cell
Cell: a = 6.479 Å
Hf ×8 at 0.7500 0.7500 0.2500
Cu ×4 at 0.5000 0.0000 0.0000
Ir ×4 at 0.0000 0.5000 0.5000
Volume 68.0 Å³ per formula unit, formation energy -53 kcal/mol
Same arrangement of atoms: YErRu2, MgTm2Tc, SrLaZr2, LiMnAu2